Crystal structures (computed, from a machine-learned potential, ±4 kJ/mol per atom)

### NaCl
Space group P6_3/mmc (No. 194), 4 atoms in the conventional cell
Cell: a = 3.842 Å, c = 6.974 Å
Na ×2; neighbours 6 Cl at 2.82 Å
Cl ×2; neighbours 6 Na at 2.82 Å
Volume 44.6 Å³ per formula unit, formation energy -399 kJ/mol

---

### U2PS
Space group R-3m (No. 166), 12 atoms in the conventional cell
Cell: a = 3.940 Å, c = 19.110 Å
U ×6; neighbours 3 P at 2.77 Å, 3 S at 2.78 Å
P ×3; neighbours 6 U at 2.77 Å
S ×3; neighbours 6 U at 2.78 Å
Volume 85.6 Å³ per formula unit, formation energy -611 kJ/mol
Same arrangement of atoms: Nb2CN, AgBiTe2, YScN2, CoMnSe2

---

### RbFeF4
Space group Pmmn (No. 59), 24 atoms in the conventional cell
Cell: a = 7.627 Å, b = 7.632 Å, c = 6.185 Å
Rb ×2; neighbours 12 F at 2.76–3.31 Å
Rb ×2; neighbours 12 F at 3.02–3.29 Å
Fe ×4; neighbours 6 F at 1.86–1.96 Å
F ×4; neighbours 2 Fe at 1.96 Å, 2 Rb at 3.07–3.19 Å
F ×4; neighbours 2 Fe at 1.96 Å, 2 Rb at 2.98–3.29 Å
F ×8; neighbours 1 Fe at 1.86 Å, 4 Rb at 2.76–3.31 Å
Volume 90.0 Å³ per formula unit, formation energy -1622 kJ/mol